## Crystal structures (computed, ±5 kJ/mol per atom)

### BaGe2O5
Space group Cmce (No. 64), 64 atoms in the conventional cell
Cell: a = 5.516 Å, b = 9.811 Å, c = 14.197 Å
Ba ×8 at 0.0000 0.3367 0.5802
Ge ×8 at 0.0000 0.0035 0.6403
Ge ×8 at 0.5000 0.1717 0.6820
O ×16 at 0.2434 0.4100 0.4070
O ×8 at 0.7500 0.2463 0.7500
O ×8 at 0.0000 0.0048 0.7616
O ×8 at 0.0000 0.3315 0.9000
Volume 96.0 Å³ per formula unit, formation energy -1856 kJ/mol

### SmPt2Si2
Space group P4/nmm (No. 129), 10 atoms in the conventional cell, origin choice 2
Cell: a = 4.183 Å, c = 9.795 Å
Sm ×2 at 0.7500 0.7500 0.7451
Si ×2 at 0.7500 0.7500 0.1336
Si ×2 at 0.2500 0.7500 0.5000
Pt ×2 at 0.2500 0.2500 0.6228
Pt ×2 at 0.7500 0.2500 0.0000
Volume 85.7 Å³ per formula unit, formation energy -535 kJ/mol
Same arrangement of atoms: SrAu2Ga2, SmAu2Al2, CePd2Ga2, LaPd2Ga2

### AgYbS2
Space group P4/mmm (No. 123), 4 atoms in the conventional cell
Cell: a = 3.877 Å, c = 5.333 Å
Yb ×1 at 0.0000 0.0000 0.5000
Ag ×1 at 0.5000 0.5000 0.0000
S ×1 at 0.5000 0.5000 0.5000
S ×1 at 0.0000 0.0000 0.0000
Volume 80.2 Å³ per formula unit, formation energy -490 kJ/mol
Same arrangement of atoms: SmEuS2, MgNiO2, PrUN2, AgSnTe2

### Ba2MgCoWO6
Space group P-1 (No. 2), 11 atoms in the conventional cell
Cell: a = 5.317 Å, b = 5.666 Å, c = 6.218 Å, α = 63.82 °, β = 73.75 °, γ = 88.78 °
Ba ×2 at 0.6886 0.1961 0.6044
Mg ×1 at 0.0000 0.5000 0.0000
Co ×1 at 0.0000 0.0000 0.0000
W ×1 at 0.5000 0.5000 0.0000
O ×2 at 0.2990 0.3661 0.8315
O ×2 at 0.2784 0.8085 0.8909
O ×2 at 0.7873 0.6717 0.7025
Volume 160.2 Å³ per formula unit, formation energy -2486 kJ/mol